Relaxed crystal structures (calculated, from a machine-learned potential, ±0.05 eV per atom)

BaCoNdMnO5
Space group P4mm (No. 99), 9 atoms in the conventional cell
Cell: a = 3.923 Å, c = 7.632 Å
Ba ×1; neighbours 12 O at 2.78–3.10 Å
Nd ×1; neighbours 8 O at 2.41–2.50 Å
Mn ×1; neighbours 5 O at 1.96–1.99 Å
Co ×1; neighbours 5 O at 1.99 Å
O ×2; neighbours 2 Co at 2.00 Å, 2 Nd at 2.41 Å, 2 Ba at 3.01 Å
O ×2; neighbours 2 Mn at 1.99 Å, 2 Nd at 2.50 Å, 2 Ba at 3.10 Å
O ×1; neighbours 1 Mn at 1.96 Å, 1 Co at 1.99 Å, 4 Ba at 2.78 Å
Volume 117.4 Å³ per formula unit, formation energy -23.44 eV per formula unit
Same arrangement of atoms: BaCuPrFeO5, BaCuNiYO5

---

Ba4Co2NbMoO12
Space group P4/mmm (No. 123), 20 atoms in the conventional cell
Cell: a = 5.731 Å, c = 7.968 Å
Ba ×4; neighbours 12 O at 2.84–2.87 Å
Nb ×1; neighbours 6 O at 1.96–2.07 Å
Co ×1; neighbours 6 O at 1.92–2.11 Å
Co ×1; neighbours 6 O at 2.09 Å
Mo ×1; neighbours 6 O at 1.89–1.94 Å
O ×2; neighbours 1 Co at 1.92 Å, 1 Nb at 2.07 Å, 4 Ba at 2.87 Å
O ×2; neighbours 1 Mo at 1.89 Å, 1 Co at 2.10 Å, 4 Ba at 2.87 Å
O ×4; neighbours 1 Nb at 1.96 Å, 1 Co at 2.09 Å, 4 Ba at 2.84 Å
O ×4; neighbours 1 Mo at 1.94 Å, 1 Co at 2.11 Å, 4 Ba at 2.85 Å
Volume 261.6 Å³ per formula unit, formation energy -52.66 eV per formula unit
Same arrangement of atoms: Ba4CuYW2O12

---

Ba2CoMoO6
Space group Fm-3m (No. 225), 40 atoms in the conventional cell
Cell: a = 8.051 Å
Ba ×8; neighbours 12 O at 2.85 Å
Co ×4; neighbours 6 O at 2.11 Å
Mo ×4; neighbours 6 O at 1.92 Å
O ×24; neighbours 1 Mo at 1.92 Å, 1 Co at 2.11 Å, 4 Ba at 2.85 Å
Volume 130.4 Å³ per formula unit, formation energy -25.43 eV per formula unit
Same arrangement of atoms: Rb2LiPrBr6, Rb2CuNdF6, Cs2HgMnF6, Rb2PrAuCl6

---

BaCoN
Space group Pnma (No. 62), 60 atoms in the conventional cell
Cell: a = 9.576 Å, b = 23.223 Å, c = 5.466 Å
Ba ×4; neighbours 4 N at 2.76–2.84 Å
Ba ×8; neighbours 4 N at 2.80–3.02 Å
Ba ×8; neighbours 4 N at 2.81–2.95 Å
Co ×8; neighbours 2 N at 1.75–1.82 Å, 1 Co at 2.42 Å
Co ×8; neighbours 2 N at 1.75–1.81 Å, 1 Co at 2.40 Å
Co ×4; neighbours 2 N at 1.83 Å, 2 Co at 2.40 Å
N ×8; neighbours 2 Co at 1.75 Å, 4 Ba at 2.81–2.87 Å
N ×8; neighbours 2 Co at 1.81–1.83 Å, 4 Ba at 2.80–3.02 Å
N ×4; neighbours 2 Co at 1.82 Å, 4 Ba at 2.76–2.95 Å
Volume 60.8 Å³ per formula unit, formation energy -1.33 eV per formula unit

Relaxed crystal structure (±0.05 eV/atom)

### Ba3Co2N4
Space group Pnna (No. 52), 36 atoms in the conventional cell
Cell: a = 6.079 Å, b = 10.100 Å, c = 9.884 Å
Ba ×8 at 0.1079 0.1587 0.4152; neighbours 6 N at 2.61–3.27 Å
Ba ×4 at 0.2500 0.5000 0.4022; neighbours 6 N at 2.73–2.94 Å
Co ×4 at 0.2500 0.5000 0.7333; neighbours 4 N at 1.87–1.92 Å
Co ×4 at 0.1522 0.2500 0.7500; neighbours 4 N at 1.95–1.96 Å
N ×8 at 0.3392 0.3552 0.6293; neighbours 2 Co at 1.87–1.96 Å, 5 Ba at 2.61–3.27 Å
N ×8 at 0.0180 0.4081 0.8264; neighbours 2 Co at 1.92–1.95 Å, 4 Ba at 2.70–2.94 Å
Volume 151.7 Å³ per formula unit, formation energy -0.310 eV/atom